Cs2EAuF6 in Fm-3m (No. 225): E = Al, In and Tl (computed, ±0.03 eV per atom)

compound   a (Å)  formation energy from the elements (eV per formula unit)
Cs2AlAuF6  8.691  -28.52
Cs2InAuF6  9.063  -23.85
Cs2TlAuF6  9.166  -20.39

Cs2XBiCl6 in Fm-3m (No. 225): X = Na, K and Rb

| compound | a (Å) | volume per formula unit (Å³) | X–Cl distance (Å) | formation energy (eV per formula unit) |
| --- | --- | --- | --- | --- |
| Cs2NaBiCl6 | 10.734 | 309.2 | 2.69 | -18.23 |
| Cs2KBiCl6 | 11.165 | 348.0 | 2.91 | -18.18 |
| Cs2RbBiCl6 | 11.391 | 369.5 | 3.02 | -17.96 |

Cs2AgX3 in Pnma (No. 62): X = Cl, Br and I (±3 kJ/mol per atom)

Cs2AgCl3: a 13.071 Å; b 4.511 Å; c 13.600 Å; volume per formula unit 200.5 Å³; X–Ag distance 2.56 Å; formation energy -1025 kJ/mol. Cs2AgBr3: a 13.622 Å; b 4.664 Å; c 14.199 Å; volume per formula unit 225.5 Å³; X–Ag distance 2.67 Å; formation energy -903 kJ/mol. Cs2AgI3: a 14.416 Å; b 4.894 Å; c 15.131 Å; volume per formula unit 266.9 Å³; X–Ag distance 2.82 Å; formation energy -769 kJ/mol.

Cs2ECeCl6 in Fm-3m (No. 225): E = Na, K and Rb (±0.7 kcal/mol per atom)

compound	a (Å)	E–Cl distance (Å)	energy of formation (kcal/mol)
Cs2NaCeCl6	10.817	2.69	−571
Cs2KCeCl6	11.282	2.92	−569
Cs2RbCeCl6	11.519	3.04	−564